Relaxed crystal structures (computed, ±0.05 eV per atom)

RbDyS2O12
Space group P2_1/c (No. 14), 64 atoms in the conventional cell
Cell: a = 5.495 Å, b = 17.981 Å, c = 9.737 Å, β = 96.53 °
Rb ×4; neighbours 12 O at 2.91–3.72 Å
Dy ×4; neighbours 8 O at 2.25–2.68 Å
S ×4; neighbours 4 O at 1.47 Å
S ×4; neighbours 4 O at 1.44–1.50 Å
O ×4; neighbours 1 O at 1.27 Å, 1 Dy at 2.68 Å
O ×4; neighbours 1 S at 1.49 Å, 1 Dy at 2.30 Å
O ×4; neighbours 1 S at 1.47 Å, 1 Dy at 2.40 Å, 1 Rb at 3.01 Å
O ×4; neighbours 1 O at 1.20 Å, 2 Rb at 3.31–3.68 Å
O ×4; neighbours 1 O at 1.26 Å, 1 Rb at 3.22 Å
O ×4; neighbours 1 S at 1.48 Å, 1 Dy at 2.44 Å, 2 Rb at 3.10–3.44 Å
O ×4; neighbours 1 S at 1.50 Å, 1 Dy at 2.36 Å, 1 Rb at 3.00 Å
O ×4; neighbours 1 S at 1.48 Å, 1 Dy at 2.35 Å, 1 Rb at 3.47 Å
O ×4; neighbours 1 S at 1.48 Å, 1 Dy at 2.36 Å, 1 Rb at 2.99 Å
O ×4; neighbours 1 S at 1.44 Å, 2 Rb at 2.91–2.94 Å
O ×4; neighbours 2 O at 1.26–1.27 Å, 1 Rb at 3.72 Å
O ×4; neighbours 1 S at 1.48 Å, 1 Dy at 2.25 Å
Volume 238.9 Å³ per formula unit, formation energy -26.28 eV per formula unit

---

Pb2HfTiO6
Space group I4mm (No. 107), 20 atoms in the conventional cell
Cell: a = 5.659 Å, c = 8.225 Å
Hf ×2; neighbours 6 O at 1.94–2.32 Å
Ti ×2; neighbours 6 O at 1.81–2.15 Å
Pb ×4; neighbours 8 O at 2.52–2.87 Å
O ×8; neighbours 1 Ti at 1.97 Å, 1 Hf at 2.07 Å, 2 Pb at 2.52 Å
O ×2; neighbours 1 Ti at 1.81 Å, 1 Hf at 2.32 Å, 4 Pb at 2.87 Å
O ×2; neighbours 1 Hf at 1.94 Å, 1 Ti at 2.15 Å, 4 Pb at 2.85 Å
Volume 131.7 Å³ per formula unit, formation energy -25.91 eV per formula unit

---

NaLi2As
Space group Fm-3m (No. 225), 16 atoms in the conventional cell
Cell: a = 6.364 Å
Na ×4; neighbours 8 Li at 2.76 Å, 6 As at 3.18 Å
Li ×8; neighbours 4 Na at 2.76 Å, 4 As at 2.76 Å, 6 Li at 3.18 Å
As ×4; neighbours 8 Li at 2.76 Å, 6 Na at 3.18 Å
Volume 64.4 Å³ per formula unit, formation energy -2.82 eV per formula unit

---

Dy2Sn5
Space group Pmmn (No. 59), 14 atoms in the conventional cell
Cell: a = 4.298 Å, b = 4.373 Å, c = 18.957 Å
Dy ×2; neighbours 10 Sn at 3.12–3.38 Å, 6 Dy at 3.92–4.37 Å
Dy ×2; neighbours 10 Sn at 3.14–3.48 Å, 6 Dy at 3.92–4.37 Å
Sn ×2; neighbours 2 Sn at 2.94 Å, 6 Dy at 3.14–3.38 Å
Sn ×2; neighbours 5 Sn at 2.86–3.07 Å, 2 Dy at 3.19 Å
Sn ×2; neighbours 2 Sn at 2.94 Å, 6 Dy at 3.12–3.48 Å
Sn ×2; neighbours 5 Sn at 2.86–3.07 Å, 2 Dy at 3.19 Å
Sn ×2; neighbours 4 Sn at 3.07 Å, 4 Dy at 3.24–3.27 Å
Volume 178.2 Å³ per formula unit, formation energy -4.39 eV per formula unit

---

C2H10B6BrS
Space group P2_12_12_1 (No. 19), 160 atoms in the conventional cell
Cell: a = 9.445 Å, b = 9.499 Å, c = 18.896 Å
B ×4; neighbours 1 H at 1.19 Å, 5 B at 1.77–1.79 Å
B ×4; neighbours 1 H at 1.19 Å, 5 B at 1.76–1.81 Å
B ×4; neighbours 1 H at 1.19 Å, 5 B at 1.75–1.81 Å
B ×4; neighbours 5 B at 1.76 Å, 1 S at 1.89 Å
B ×4; neighbours 1 H at 1.19 Å, 5 B at 1.76–1.79 Å
B ×4; neighbours 1 H at 1.19 Å, 5 B at 1.76–1.79 Å
B ×4; neighbours 1 H at 1.19 Å, 5 B at 1.77–1.79 Å
B ×4; neighbours 5 B at 1.75 Å, 1 S at 1.89 Å
B ×4; neighbours 5 B at 1.77 Å, 1 Br at 1.97 Å
B ×4; neighbours 1 H at 1.19 Å, 5 B at 1.76–1.79 Å
B ×4; neighbours 5 B at 1.76–1.78 Å, 1 Br at 1.98 Å
B ×4; neighbours 1 H at 1.19 Å, 5 B at 1.76–1.79 Å
H ×4; neighbours 1 C at 1.09 Å
H ×4; neighbours 1 B at 1.19 Å
H ×4; neighbours 1 B at 1.19 Å
H ×4; neighbours 1 C at 1.09 Å
H ×4; neighbours 1 B at 1.19 Å
H ×4; neighbours 1 B at 1.19 Å
H ×4; neighbours 1 C at 1.09 Å
H ×4; neighbours 1 C at 1.09 Å
H ×4; neighbours 1 C at 1.09 Å
H ×4; neighbours 1 C at 1.09 Å
H ×4; neighbours 1 B at 1.19 Å
H ×4; neighbours 1 B at 1.19 Å
H ×4; neighbours 1 B at 1.19 Å
H ×4; neighbours 1 C at 1.09 Å
H ×4; neighbours 1 C at 1.09 Å
H ×4; neighbours 1 C at 1.09 Å
H ×4; neighbours 1 C at 1.09 Å
H ×4; neighbours 1 C at 1.08 Å
H ×4; neighbours 1 C at 1.09 Å
H ×4; neighbours 1 B at 1.19 Å
C ×4; neighbours 3 H at 1.09 Å, 1 S at 1.79 Å
C ×4; neighbours 3 H at 1.09 Å, 1 S at 1.79 Å
C ×4; neighbours 3 H at 1.09 Å, 1 S at 1.79 Å
C ×4; neighbours 3 H at 1.08 Å, 1 S at 1.80 Å
S ×4; neighbours 2 C at 1.79 Å, 1 B at 1.89 Å
S ×4; neighbours 2 C at 1.79 Å, 1 B at 1.89 Å
Br ×4; neighbours 1 B at 1.98 Å
Br ×4; neighbours 1 B at 1.97 Å
Volume 211.9 Å³ per formula unit, formation energy -4.98 eV per formula unit

---

Mg3Si4
Space group P1 (No. 1), 14 atoms in the conventional cell
Cell: a = 5.122 Å, b = 7.408 Å, c = 8.146 Å, α = 108.95 °, β = 104.70 °, γ = 105.80 °
Mg ×1; neighbours 6 Si at 2.70–3.14 Å, 3 Mg at 2.94–3.39 Å
Mg ×1; neighbours 5 Si at 2.71–3.12 Å, 5 Mg at 3.11–3.36 Å
Mg ×1; neighbours 7 Si at 2.73–3.04 Å, 3 Mg at 3.04–3.11 Å
Mg ×1; neighbours 6 Si at 2.76–3.10 Å, 4 Mg at 3.04–3.11 Å
Mg ×1; neighbours 5 Si at 2.66–2.81 Å, 5 Mg at 2.94–3.39 Å
Mg ×1; neighbours 5 Si at 2.75–2.91 Å, 4 Mg at 3.10–3.28 Å
Si ×1; neighbours 3 Si at 2.40–2.45 Å, 1 Mg at 2.73 Å
Si ×1; neighbours 2 Si at 2.44–2.46 Å, 5 Mg at 2.70–2.86 Å
Si ×1; neighbours 2 Si at 2.36–2.40 Å, 5 Mg at 2.77–2.94 Å
Si ×1; neighbours 3 Si at 2.40–2.64 Å, 5 Mg at 2.79–3.12 Å
Si ×1; neighbours 2 Si at 2.41 Å, 5 Mg at 2.71–2.91 Å
Si ×1; neighbours 2 Si at 2.38 Å, 5 Mg at 2.66–2.94 Å
Si ×1; neighbours 4 Si at 2.36–2.64 Å, 2 Mg at 2.77 Å
Si ×1; neighbours 2 Si at 2.38–2.44 Å, 6 Mg at 2.75–3.14 Å
Volume 130.3 Å³ per formula unit, formation energy 0.88 eV per formula unit

---

Tb3Ru4Si12
Space group Cmce (No. 64), 76 atoms in the conventional cell
Cell: a = 18.427 Å, b = 8.084 Å, c = 8.084 Å
Tb ×4; neighbours 12 Si at 3.01–3.08 Å, 6 Ru at 3.11–3.19 Å
Tb ×8; neighbours 12 Si at 2.96–3.20 Å, 4 Ru at 3.22–3.24 Å, 4 Tb at 4.04 Å
Si ×8; neighbours 1 Ru at 2.31 Å, 4 Si at 2.47 Å, 4 Tb at 2.96–2.98 Å
Si ×8; neighbours 3 Ru at 2.36–2.40 Å, 4 Si at 2.62 Å, 2 Tb at 3.01 Å
Si ×16; neighbours 2 Ru at 2.39–2.51 Å, 3 Si at 2.47–2.62 Å, 3 Tb at 3.08–3.19 Å
Si ×16; neighbours 2 Ru at 2.39–2.51 Å, 3 Si at 2.47–2.62 Å, 3 Tb at 3.08–3.20 Å
Ru ×8; neighbours 5 Si at 2.31–2.39 Å, 5 Tb at 3.11–3.24 Å
Ru ×8; neighbours 7 Si at 2.36–2.51 Å, 1 Ru at 2.88 Å, 2 Tb at 3.19 Å
Volume 301.1 Å³ per formula unit, formation energy -11.96 eV per formula unit

---

Cs2VO2F4
Space group Cmcm (No. 63), 36 atoms in the conventional cell
Cell: a = 6.114 Å, b = 14.492 Å, c = 7.365 Å
Cs ×4; neighbours 5 O at 3.08–3.69 Å, 8 F at 3.10–3.18 Å
Cs ×4; neighbours 3 O at 3.09–3.19 Å, 8 F at 3.15–3.17 Å
V ×4; neighbours 2 O at 1.63–1.99 Å, 4 F at 1.86 Å
O ×4; neighbours 1 V at 1.63 Å, 5 Cs at 3.11–3.69 Å
O ×4; neighbours 1 V at 1.99 Å, 3 Cs at 3.08 Å
F ×16; neighbours 1 V at 1.86 Å, 4 Cs at 3.10–3.18 Å
Volume 163.2 Å³ per formula unit, formation energy -22.74 eV per formula unit

* * *

Relaxed crystal structures (±0.05 eV/atom)

TmNiC2
Space group Amm2 (No. 38), 8 atoms in the conventional cell
Cell: a = 3.461 Å, b = 4.486 Å, c = 5.971 Å
Tm ×2 at 0.0000 0.0000 0.0021
Ni ×2 at 0.5000 0.0000 0.6132
C ×4 at 0.5000 0.8475 0.3033
Volume 46.4 Å³ per formula unit, formation energy -0.416 eV/atom

FeZr6Se2
Space group Pnnm (No. 58), 36 atoms in the conventional cell
Cell: a = 12.811 Å, b = 15.831 Å, c = 3.501 Å
Zr ×4 at 0.8326 0.4880 0.0000
Zr ×4 at 0.5907 0.5791 0.0000
Zr ×4 at 0.1970 0.2971 0.0000
Zr ×4 at 0.5253 0.1056 0.0000
Zr ×4 at 0.1179 0.0802 0.0000
Zr ×4 at 0.9114 0.2468 0.0000
Fe ×4 at 0.7585 0.0910 0.0000
Se ×4 at 0.3111 0.1498 0.0000
Se ×4 at 0.5672 0.2909 0.0000
Volume 177.5 Å³ per formula unit, formation energy -0.782 eV/atom

Mg2SnO4
Space group Imma (No. 74), 28 atoms in the conventional cell
Cell: a = 6.017 Å, b = 6.183 Å, c = 8.559 Å
Mg ×4 at 0.5000 0.2500 0.8628
Mg ×4 at 0.2500 0.2500 0.2500
Sn ×4 at 0.5000 0.5000 0.5000
O ×8 at 0.2674 0.2500 0.4965
O ×8 at 0.5000 0.4820 0.2648
Volume 79.6 Å³ per formula unit, formation energy -2.640 eV/atom

Li4Cu2Mn3Fe3O16
Space group P1 (No. 1), 28 atoms in the conventional cell
Cell: a = 5.628 Å, b = 5.668 Å, c = 9.536 Å, α = 92.16 °, β = 91.95 °, γ = 119.00 °
Li ×1 at 0.6738 0.3536 0.8914
Li ×1 at 0.9865 0.9610 0.9980
Li ×1 at 0.9624 0.9887 0.4949
Li ×1 at 0.3571 0.6772 0.3941
Mn ×1 at 0.8426 0.6489 0.2157
Mn ×1 at 0.1580 0.8432 0.7137
Mn ×1 at 0.6484 0.8429 0.7142
Fe ×1 at 0.3486 0.1570 0.2145
Fe ×1 at 0.8458 0.1598 0.2148
Fe ×1 at 0.1574 0.3461 0.7160
Cu ×1 at 0.6616 0.3357 0.4908
Cu ×1 at 0.3390 0.6698 0.9898
O ×1 at 0.2864 0.1592 0.6108
O ×1 at 0.5397 0.0417 0.3326
O ×1 at 0.6662 0.3136 0.1080
O ×1 at 0.0241 0.9987 0.3133
O ×1 at 0.9864 0.0002 0.8175
O ×1 at 0.8193 0.1615 0.6081
O ×1 at 0.5423 0.4870 0.3314
O ×1 at 0.9960 0.4789 0.3196
O ×1 at 0.1602 0.2849 0.1106
O ×1 at 0.8202 0.6823 0.6032
O ×1 at 0.0396 0.5400 0.8315
O ×1 at 0.4869 0.5421 0.8316
O ×1 at 0.3218 0.6860 0.6014
O ×1 at 0.1619 0.8194 0.1084
O ×1 at 0.4847 0.9950 0.8227
O ×1 at 0.6826 0.8254 0.1092
Volume 265.4 Å³ per formula unit, formation energy -1.640 eV/atom

TiCr2
Space group P6_3/mmc (No. 194), 12 atoms in the conventional cell
Cell: a = 4.896 Å, c = 7.936 Å
Ti ×4 at 0.3333 0.6667 0.4386
Cr ×6 at 0.6595 0.8297 0.7500
Cr ×2 at 0.0000 0.0000 0.5000
Volume 41.2 Å³ per formula unit, formation energy -0.056 eV/atom

Ba2MgMnO4
Space group P4mm (No. 99), 8 atoms in the conventional cell
Cell: a = 3.957 Å, c = 7.850 Å
Ba ×1 at 0.5000 0.5000 0.6837
Ba ×1 at 0.0000 0.0000 0.3302
Mg ×1 at 0.5000 0.5000 0.1018
Mn ×1 at 0.0000 0.0000 0.9316
O ×2 at 0.0000 0.5000 0.0318
O ×1 at 0.5000 0.5000 0.3593
O ×1 at 0.0000 0.0000 0.6690
Volume 122.9 Å³ per formula unit, formation energy -2.715 eV/atom